CoA3AlS7 in P6_3 (No. 173): A = La, Pr, Nd, Sm and Dy (computed, machine-learned potential, ±0.03 eV per atom)

compound,a (Å),c (Å),volume per formula unit (Å³),formation energy (eV per formula unit)
CoLa3AlS7,10.139,5.979,266.1,-23.28
CoPr3AlS7,9.923,5.949,253.6,-22.69
CoNd3AlS7,9.828,6.010,251.3,-22.63
CoSm3AlS7,9.728,6.030,247.1,-22.33
CoDy3AlS7,9.556,6.042,238.9,-22.41


Relaxed crystal structures (±1.2 kcal/mol per atom)

ScCoAl
Space group Amm2 (No. 38), 24 atoms in the conventional cell
Cell: a = 8.157 Å, b = 5.177 Å, c = 8.829 Å
Sc ×4 at 0.7021 0.0000 0.6665; neighbours 5 Co at 2.80–3.07 Å, 7 Al at 2.99–3.07 Å, 4 Sc at 3.13–3.30 Å
Sc ×4 at 0.8254 0.0000 0.3299; neighbours 4 Sc at 2.85–3.14 Å, 5 Al at 2.89–3.06 Å, 7 Co at 2.91–3.03 Å
Al ×4 at 0.7675 0.0000 0.0070; neighbours 4 Co at 2.46–2.59 Å, 2 Al at 2.69 Å, 6 Sc at 2.89–3.06 Å
Al ×4 at 0.5000 0.2454 0.4107; neighbours 2 Co at 2.51–2.61 Å, 4 Al at 2.54–2.69 Å, 6 Sc at 3.02–3.07 Å
Co ×2 at 0.5000 0.0000 0.1654; neighbours 6 Al at 2.51–2.61 Å, 6 Sc at 3.03–3.07 Å
Co ×4 at 0.0000 0.7673 0.5891; neighbours 4 Co at 2.41–2.77 Å, 2 Al at 2.46 Å, 6 Sc at 2.80–2.95 Å
Co ×2 at 0.0000 0.0000 0.8281; neighbours 4 Co at 2.43–2.69 Å, 2 Al at 2.47 Å, 6 Sc at 2.82–2.95 Å
Volume 46.6 Å³ per formula unit, formation energy -34 kcal/mol

---

Co3Al3Si4
Space group Im-3m (No. 229), 40 atoms in the conventional cell
Cell: a = 8.073 Å
Al ×12 at 0.2500 0.0000 0.5000; neighbours 4 Co at 2.42 Å, 4 Al at 2.85 Å
Co ×12 at 0.8357 0.5000 0.5000; neighbours 4 Si at 2.32 Å, 4 Al at 2.42 Å, 1 Co at 2.65 Å
Si ×16 at 0.6613 0.6613 0.6613; neighbours 3 Co at 2.32 Å, 4 Si at 2.48–2.61 Å
Volume 131.6 Å³ per formula unit, formation energy -93 kcal/mol

---

Co2AlSi2
Space group P-3m1 (No. 164), 5 atoms in the conventional cell
Cell: a = 3.918 Å, c = 4.599 Å
Al ×1 at 0.0000 0.0000 0.0000; neighbours 6 Co at 2.38 Å, 6 Si at 2.77 Å
Co ×2 at 0.6667 0.3333 0.1607; neighbours 5 Si at 2.26–2.42 Å, 3 Al at 2.38 Å, 3 Co at 2.70 Å
Si ×2 at 0.3333 0.6667 0.3487; neighbours 5 Co at 2.26–2.42 Å, 3 Si at 2.66 Å, 3 Al at 2.77 Å
Volume 61.1 Å³ per formula unit, formation energy -54 kcal/mol

---

Co6Al11Si6
Space group P2_1/c (No. 14), 92 atoms in the conventional cell
Cell: a = 8.034 Å, b = 21.262 Å, c = 8.298 Å, β = 118.88 °
Al ×4 at 0.8426 0.7708 0.9400; neighbours 3 Co at 2.43–2.46 Å, 4 Si at 2.59–2.82 Å, 3 Al at 2.67–2.74 Å
Al ×4 at 0.9625 0.2030 0.6910; neighbours 4 Co at 2.49–2.67 Å, 1 Si at 2.60 Å, 6 Al at 2.71–2.92 Å
Al ×4 at 0.5968 0.4673 0.9401; neighbours 4 Co at 2.40–3.19 Å, 1 Si at 2.56 Å, 6 Al at 2.62–2.89 Å
Al ×4 at 0.4755 0.2031 0.6876; neighbours 4 Co at 2.45–2.74 Å, 1 Si at 2.59 Å, 5 Al at 2.67–2.82 Å
Al ×4 at 0.7736 0.9381 0.8045; neighbours 4 Co at 2.46–2.69 Å, 4 Si at 2.69–2.80 Å, 2 Al at 2.74 Å
Al ×4 at 0.5881 0.3324 0.8940; neighbours 3 Si at 2.46–2.81 Å, 4 Co at 2.70–3.10 Å, 4 Al at 2.73–2.92 Å
Al ×4 at 0.6566 0.2818 0.5725; neighbours 3 Co at 2.44–2.51 Å, 3 Si at 2.54–2.60 Å, 4 Al at 2.68–2.82 Å
Al ×4 at 0.9090 0.9638 0.5650; neighbours 4 Co at 2.43–3.08 Å, 1 Si at 2.58 Å, 5 Al at 2.65–2.76 Å
Al ×4 at 0.2346 0.1196 0.7161; neighbours 4 Co at 2.51–2.66 Å, 3 Si at 2.58–2.66 Å, 3 Al at 2.71–2.74 Å
Al ×4 at 0.7424 0.1160 0.7375; neighbours 4 Co at 2.52–2.64 Å, 3 Si at 2.55–2.59 Å, 4 Al at 2.71–2.79 Å
Al ×4 at 0.7177 0.4342 0.6936; neighbours 4 Co at 2.48–2.69 Å, 4 Si at 2.70–2.82 Å, 2 Al at 2.75 Å
Co ×4 at 0.8892 0.0889 0.5363; neighbours 2 Si at 2.28 Å, 8 Al at 2.40–2.70 Å
Co ×4 at 0.3979 0.0884 0.5355; neighbours 2 Si at 2.29 Å, 8 Al at 2.41–2.88 Å
Co ×4 at 0.6248 0.9586 0.9980; neighbours 4 Si at 2.22–2.38 Å, 5 Al at 2.46–3.19 Å, 2 Co at 2.68 Å
Co ×4 at 0.8116 0.2296 0.8829; neighbours 2 Si at 2.28–2.30 Å, 8 Al at 2.44–2.86 Å
Co ×4 at 0.3129 0.2262 0.8718; neighbours 2 Si at 2.24–2.30 Å, 8 Al at 2.43–3.10 Å
Co ×4 at 0.8810 0.4570 0.5114; neighbours 4 Si at 2.23–2.44 Å, 5 Al at 2.47–3.08 Å, 2 Co at 2.69–2.72 Å
Si ×4 at 0.4004 0.3563 0.5643; neighbours 2 Co at 2.22–2.24 Å, 6 Al at 2.46–2.78 Å
Si ×4 at 0.9131 0.3298 0.8690; neighbours 2 Co at 2.28–2.30 Å, 2 Si at 2.50–2.52 Å, 5 Al at 2.54–2.82 Å
Si ×4 at 0.9202 0.3545 0.5780; neighbours 2 Co at 2.23–2.28 Å, 2 Si at 2.47–2.50 Å, 5 Al at 2.55–2.82 Å
Si ×4 at 0.7784 0.8293 0.6421; neighbours 2 Co at 2.29 Å, 2 Si at 2.47–2.52 Å, 4 Al at 2.59–2.81 Å
Si ×4 at 0.9615 0.9535 0.1755; neighbours 4 Co at 2.24–2.43 Å, 4 Al at 2.58–2.72 Å
Si ×4 at 0.5363 0.0466 0.8255; neighbours 4 Co at 2.25–2.44 Å, 4 Al at 2.56–2.71 Å
Volume 310.3 Å³ per formula unit, formation energy -210 kcal/mol

---

Co5Al14Si2
Space group Pnma (No. 62), 168 atoms in the conventional cell
Cell: a = 13.901 Å, b = 23.084 Å, c = 7.330 Å
Al ×8 at 0.3439 0.8392 0.4946; neighbours 3 Co at 2.34–2.64 Å, 7 Al at 2.66–2.96 Å
Al ×8 at 0.0349 0.6600 0.0299; neighbours 4 Co at 2.50–2.62 Å, 5 Al at 2.54–2.92 Å, 2 Si at 2.63–2.66 Å
Al ×8 at 0.9328 0.5810 0.2724; neighbours 3 Co at 2.43–2.59 Å, 1 Si at 2.58 Å, 7 Al at 2.66–2.96 Å
Al ×8 at 0.3950 0.0831 0.2926; neighbours 3 Co at 2.43–2.51 Å, 8 Al at 2.55–2.97 Å, 1 Si at 2.56 Å
Al ×8 at 0.7649 0.0786 0.9058; neighbours 2 Co at 2.43 Å, 1 Si at 2.66 Å, 8 Al at 2.68–2.92 Å
Al ×8 at 0.5627 0.1516 0.1868; neighbours 4 Co at 2.44–3.23 Å, 8 Al at 2.57–2.97 Å
Al ×4 at 0.6978 0.2500 0.2339; neighbours 4 Co at 2.41–2.83 Å, 1 Si at 2.67 Å, 9 Al at 2.80–3.00 Å
Al ×8 at 0.2040 0.4755 0.9099; neighbours 3 Co at 2.45–2.62 Å, 1 Si at 2.64 Å, 7 Al at 2.66–2.97 Å
Al ×8 at 0.7142 0.0718 0.2579; neighbours 3 Co at 2.42–2.64 Å, 7 Al at 2.55–2.86 Å
Al ×8 at 0.9626 0.5302 0.6254; neighbours 3 Co at 2.43–2.75 Å, 7 Al at 2.53–2.96 Å, 1 Si at 2.54 Å
Al ×8 at 0.6170 0.9192 0.1026; neighbours 2 Co at 2.38–2.43 Å, 1 Si at 2.70 Å, 8 Al at 2.72–2.96 Å
Al ×8 at 0.6735 0.6879 0.2621; neighbours 3 Co at 2.41–2.60 Å, 6 Al at 2.54–2.87 Å
Al ×8 at 0.1568 0.1864 0.6084; neighbours 3 Co at 2.44–2.58 Å, 8 Al at 2.54–2.99 Å, 1 Si at 2.60 Å
Al ×8 at 0.3426 0.1862 0.0921; neighbours 3 Co at 2.43–2.83 Å, 7 Al at 2.61–2.94 Å, 1 Si at 2.62 Å
Al ×4 at 0.5024 0.7500 0.9205; neighbours 3 Co at 2.40–2.49 Å, 7 Al at 2.57–3.00 Å, 2 Si at 2.71–2.74 Å
Co ×8 at 0.9376 0.9240 0.9201; neighbours 2 Si at 2.40 Å, 8 Al at 2.42–2.62 Å
Co ×8 at 0.6546 0.5030 0.9017; neighbours 9 Al at 2.38–2.75 Å
Co ×8 at 0.2103 0.6628 0.8994; neighbours 1 Si at 2.38 Å, 9 Al at 2.43–3.23 Å
Co ×8 at 0.0159 0.8334 0.3846; neighbours 1 Si at 2.39 Å, 8 Al at 2.40–2.62 Å
Co ×4 at 0.9503 0.7500 0.9047; neighbours 2 Si at 2.29–2.37 Å, 8 Al at 2.41–2.78 Å, 1 Co at 2.71 Å
Co ×4 at 0.7088 0.2500 0.6193; neighbours 9 Al at 2.34–2.83 Å, 1 Si at 2.53 Å, 1 Co at 2.71 Å
Si ×8 at 0.5632 0.9720 0.4144; neighbours 2 Co at 2.40 Å, 1 Si at 2.52 Å, 6 Al at 2.54–2.70 Å
Si ×4 at 0.3800 0.2500 0.3792; neighbours 3 Co at 2.37 Å, 6 Al at 2.62–2.74 Å
Si ×4 at 0.0338 0.2500 0.7844; neighbours 4 Co at 2.29–2.53 Å, 5 Al at 2.60–2.71 Å
Volume 294.0 Å³ per formula unit, formation energy -177 kcal/mol

---

Co2AlSi
Space group Cm (No. 8), 8 atoms in the conventional cell
Cell: a = 8.546 Å, b = 2.718 Å, c = 4.027 Å, β = 105.79 °
Al ×2 at 0.0020 0.5000 0.0613; neighbours 7 Co at 2.38–2.44 Å, 4 Si at 2.69–2.88 Å, 2 Al at 2.72 Å
Co ×2 at 0.2449 0.0000 0.1868; neighbours 3 Al at 2.38–2.42 Å, 4 Si at 2.42–2.44 Å, 6 Co at 2.72–2.85 Å
Co ×2 at 0.0098 0.0000 0.5699; neighbours 3 Si at 2.35–2.44 Å, 4 Al at 2.42–2.44 Å, 6 Co at 2.72–2.85 Å
Si ×2 at 0.2432 0.5000 0.6820; neighbours 7 Co at 2.35–2.44 Å, 4 Al at 2.69–2.88 Å
Volume 45.0 Å³ per formula unit, formation energy -41 kcal/mol

---

Sm7Co6Al7
Space group P4/mbm (No. 127), 40 atoms in the conventional cell
Cell: a = 13.539 Å, c = 4.163 Å
Sm ×4 at 0.1309 0.6309 0.5000; neighbours 6 Co at 2.88–3.01 Å, 5 Al at 2.98–3.26 Å, 6 Sm at 3.50–4.16 Å
Sm ×8 at 0.7617 0.5473 0.0000; neighbours 5 Co at 2.59–3.94 Å, 7 Al at 3.08–3.31 Å, 6 Sm at 3.50–4.16 Å
Sm ×2 at 0.5000 0.5000 0.0000; neighbours 8 Al at 3.07 Å, 6 Sm at 3.60–4.16 Å, 4 Co at 3.61 Å
Al ×4 at 0.7135 0.2135 0.5000; neighbours 5 Co at 2.66 Å, 2 Al at 2.79 Å, 5 Sm at 2.98–3.08 Å
Al ×2 at 0.5000 0.0000 0.0000; neighbours 4 Co at 2.52 Å, 8 Sm at 3.26–3.29 Å
Al ×8 at 0.5950 0.6364 0.5000; neighbours 2 Co at 2.49 Å, 1 Al at 2.79 Å, 7 Sm at 3.07–3.31 Å
Co ×4 at 0.5746 0.0746 0.5000; neighbours 3 Al at 2.52–2.66 Å, 1 Co at 2.86 Å, 6 Sm at 2.88–3.06 Å
Co ×8 at 0.6626 0.7112 0.0000; neighbours 1 Co at 2.42 Å, 4 Al at 2.49–2.67 Å, 6 Sm at 2.59–3.94 Å
Volume 381.5 Å³ per formula unit, formation energy -207 kcal/mol

---

SmCo2Al8
Space group Pbam (No. 55), 44 atoms in the conventional cell
Cell: a = 12.378 Å, b = 14.284 Å, c = 3.965 Å
Sm ×4 at 0.3401 0.1814 0.5000; neighbours 15 Al at 3.10–3.92 Å, 5 Co at 3.93–4.04 Å, 2 Sm at 3.96 Å
Al ×2 at 0.0000 0.5000 0.5000; neighbours 2 Co at 2.33 Å, 8 Al at 2.75–2.88 Å, 2 Sm at 3.26 Å
Al ×2 at 0.0000 0.0000 0.0000; neighbours 4 Co at 2.43 Å, 8 Al at 2.63–2.88 Å
Al ×4 at 0.2362 0.3266 0.0000; neighbours 2 Co at 2.49 Å, 7 Al at 2.67–2.99 Å, 2 Sm at 3.14 Å
Al ×4 at 0.4517 0.3200 0.0000; neighbours 2 Co at 2.55 Å, 6 Al at 2.64–2.83 Å, 2 Sm at 3.12 Å
Al ×4 at 0.1602 0.1210 0.0000; neighbours 2 Co at 2.55 Å, 5 Al at 2.63–2.79 Å, 2 Sm at 3.10 Å
Al ×4 at 0.3397 0.4556 0.5000; neighbours 3 Co at 2.44–2.52 Å, 6 Al at 2.88–3.00 Å, 2 Sm at 3.92 Å
Al ×4 at 0.0956 0.2470 0.5000; neighbours 2 Co at 2.31–2.34 Å, 8 Al at 2.77–2.87 Å, 2 Sm at 3.17–3.32 Å
Al ×4 at 0.3317 0.0090 0.0000; neighbours 2 Co at 2.50 Å, 8 Al at 2.66–3.00 Å, 2 Sm at 3.16 Å
Al ×4 at 0.0247 0.3680 0.0000; neighbours 2 Co at 2.58 Å, 8 Al at 2.68–2.97 Å, 2 Sm at 3.11 Å
Co ×4 at 0.1517 0.4032 0.5000; neighbours 9 Al at 2.33–2.58 Å, 3 Sm at 3.93–4.04 Å
Co ×4 at 0.0347 0.0940 0.5000; neighbours 9 Al at 2.31–2.55 Å, 1 Co at 2.82 Å, 2 Sm at 3.98–4.01 Å
Volume 175.3 Å³ per formula unit, formation energy -123 kcal/mol


Relaxed crystal structure (±3 kJ/mol per atom)

CoAlO3
Space group P6_3/mmc (No. 194), 10 atoms in the conventional cell
Cell: a = 3.073 Å, c = 11.429 Å
Al ×2 at 0.0000 0.0000 0.0000
Co ×2 at 0.3333 0.6667 0.2500
O ×4 at 0.6667 0.3333 0.9217
O ×2 at 0.0000 0.0000 0.7500
Volume 46.7 Å³ per formula unit, formation energy -1013 kJ/mol
Same arrangement of atoms: InGaO3, NiAlO3, CuAlO3, AlTiO3


Crystal structures of Mg6CoAl (±1.2 kcal/mol)

A) Amm2, 152.7 Å³ per formula unit, relative energy 0.0 kcal/mol; a = 4.756 Å, b = 6.089 Å, c = 10.547 Å
   Mg (0.500, 0.737, 0.912): 2 Al at 2.84–3.25 Å, 8 Mg at 2.89–3.20 Å, 2 Co at 2.95 Å
   Mg (0.500, 0.500, 0.168): 10 Mg at 2.95–3.06 Å, 2 Al at 3.05 Å
   Mg (0.000, 0.755, 0.087): 2 Co at 2.87–3.22 Å, 8 Mg at 2.97–3.11 Å, 2 Al at 2.97 Å
   Mg (0.000, 0.500, 0.334): 10 Mg at 2.95–3.06 Å, 2 Co at 3.05 Å
   Al (0.500, 0.500, 0.680): 2 Co at 2.79 Å, 10 Mg at 2.84–3.25 Å
   Co (0.000, 0.500, 0.819): 2 Al at 2.79 Å, 10 Mg at 2.87–3.22 Å

B) Amm2, 153.2 Å³ per formula unit, relative energy 2.4 kcal/mol; a = 4.812 Å, b = 6.041 Å, c = 10.536 Å
   Mg (0.500, 0.251, 0.417): 8 Mg at 2.99–3.03 Å, 2 Co at 3.02–3.05 Å, 2 Al at 3.03–3.05 Å
   Mg (0.000, 0.741, 0.087): 8 Mg at 2.89–3.18 Å, 2 Co at 2.94 Å, 2 Al at 3.00 Å
   Mg (0.000, 0.000, 0.331): 2 Al at 2.95 Å, 10 Mg at 2.99–3.07 Å
   Mg (0.000, 0.500, 0.324): 10 Mg at 2.89–3.18 Å, 2 Co at 2.91 Å
   Al (0.500, 0.000, 0.168): 10 Mg at 2.95–3.05 Å, 2 Co at 3.02 Å
   Co (0.500, 0.500, 0.168): 10 Mg at 2.91–3.05 Å, 2 Al at 3.02 Å


Relaxed crystal structures (±0.07 eV per atom)

### CoCu3Al6
Space group P3m1 (No. 156), 10 atoms in the conventional cell
Cell: a = 4.091 Å, c = 9.878 Å
Al ×1 at 0.0000 0.0000 0.1888; neighbours 1 Co at 2.39 Å, 4 Cu at 2.59–2.61 Å, 6 Al at 2.74–2.98 Å
Al ×1 at 0.0000 0.0000 0.6729; neighbours 1 Co at 2.39 Å, 4 Cu at 2.51–2.55 Å, 3 Al at 2.79 Å
Al ×1 at 0.3333 0.6667 0.3288; neighbours 2 Cu at 2.45–2.50 Å, 3 Co at 2.57 Å, 6 Al at 2.74–2.76 Å
Al ×1 at 0.3333 0.6667 0.8226; neighbours 5 Cu at 2.43–2.58 Å, 6 Al at 2.79–2.97 Å
Al ×1 at 0.6667 0.3333 0.0049; neighbours 6 Cu at 2.46–2.49 Å, 6 Al at 2.97 Å
Al ×1 at 0.6667 0.3333 0.4728; neighbours 3 Co at 2.40 Å, 3 Cu at 2.57 Å, 3 Al at 2.76 Å
Co ×1 at 0.0000 0.0000 0.4306; neighbours 8 Al at 2.39–2.57 Å, 3 Cu at 2.77 Å
Cu ×1 at 0.0000 0.0000 0.9266; neighbours 8 Al at 2.49–2.59 Å, 3 Cu at 2.78 Å
Cu ×1 at 0.3333 0.6667 0.0756; neighbours 8 Al at 2.46–2.61 Å, 3 Cu at 2.78 Å
Cu ×1 at 0.3333 0.6667 0.5764; neighbours 8 Al at 2.43–2.57 Å, 3 Co at 2.77 Å
Volume 143.2 Å³ per formula unit, formation energy -2.95 eV per formula unit

### Th3Rh
Space group I4/mmm (No. 139), 8 atoms in the conventional cell
Cell: a = 4.522 Å, c = 10.382 Å
Th ×4 at 0.0000 0.5000 0.2500; neighbours 12 Th at 3.20–4.52 Å, 4 Rh at 3.44 Å
Th ×2 at 0.5000 0.5000 0.0000; neighbours 4 Rh at 3.20 Å, 12 Th at 3.44–4.52 Å
Rh ×2 at 0.0000 0.0000 0.0000; neighbours 12 Th at 3.20–3.44 Å
Volume 106.1 Å³ per formula unit, formation energy -0.06 eV per formula unit
Same arrangement of atoms: Er3Sn, Ho3As, Tb3Pb


XCoAl in Amm2 (No. 38): X = Dy, Er, Tm and Yb (±5 kJ/mol per atom)

compound: DyCoAl, ErCoAl, TmCoAl, YbCoAl
a (Å): 8.433, 8.410, 8.395, 8.429
b (Å): 5.364, 5.331, 5.319, 5.332
c (Å): 9.196, 9.135, 9.112, 9.104
volume per formula unit (Å³): 52.0, 51.2, 50.9, 51.1
X–Co distance (Å): 2.91, 2.90, 2.90, 2.91
energy of formation (kJ/mol): -118, -123, -124, -72